Median bond lengths in relaxed crystals (calculated, machine-learned potential)

{"bond": "Be(II)–S", "neighbours": "4", "average length, median (Å)": "2.13", "average length, middle 80% (Å)": "2.10–2.16", "crystals": "5", "example": "BeLa3ScS7"}


| bond | neighbours | average length, median (Å) | average length, middle 80% (Å) | crystals | example |
| --- | --- | --- | --- | --- | --- |
| Pb(II)–F | 7 | 2.52 | 2.51–2.56 | 11 | Pb8Y6OF32 |
| Pb(II)–F | 8 | 2.55 | 2.52–2.61 | 15 | Pb7NdF17 |